## Na2MgMn2O8 polymorphs (computed, ±8 kJ/mol)

1) Amm2, 196.6 Å³ per formula unit, relative energy 81.1 kJ/mol; a = 7.286 Å, b = 5.442 Å, c = 9.917 Å
   Na: 7 O at 2.33–2.90 Å
   Mg: 4 O at 1.93–1.99 Å
   Mn: 4 O at 1.61–1.70 Å
   O: 1 Mn at 1.61–1.70 Å, 1 to 2 Na at 2.33–2.90 Å, 0 to 1 Mg at 1.93–1.99 Å

2) Cm, 183.7 Å³ per formula unit, relative energy 0.0 kJ/mol; a = 12.808 Å, b = 5.792 Å, c = 4.953 Å, β = 90.6 °
   Na: 5 O at 2.30–2.73 Å
   Mg: 6 O at 2.06–2.10 Å
   Mn: 4 O at 1.60–1.71 Å
   O: 1 Mn at 1.60–1.71 Å, 0 to 1 Mg at 2.06–2.10 Å, 0 to 2 Na at 2.30–2.73 Å

3) P1, 173.5 Å³ per formula unit, relative energy 31.2 kJ/mol; a = 5.457 Å, b = 5.539 Å, c = 6.329 Å, α = 86.6 °, β = 85.9 °, γ = 65.4 °
   Na: 6 to 7 O at 2.28–3.00 Å
   Mg: 5 O at 2.01–2.16 Å
   Mn: 4 O at 1.59–1.71 Å
   O: 1 Mn at 1.59–1.71 Å, 0 to 1 Mg at 2.01–2.16 Å, 1 to 2 Na at 2.28–3.00 Å

4) Amm2, 174.8 Å³ per formula unit, relative energy 34.4 kJ/mol; a = 6.347 Å, b = 6.029 Å, c = 9.133 Å
   Na: 6 O at 2.31–2.44 Å
   Mg: 4 O at 1.97–2.01 Å
   Mn: 4 O at 1.60–1.73 Å
   O: 1 Mn at 1.60–1.73 Å, 0 to 1 Mg at 1.97–2.01 Å, 1 to 2 Na at 2.31–2.44 Å

## Na3MnO4 polymorphs (±1.2 kcal/mol)

1) P2_1, 107.9 Å³ per formula unit, relative energy 0.0 kcal/mol; a = 5.617 Å, b = 5.730 Å, c = 6.722 Å, β = 94.0 °
   Na (0.717, 0.069, 0.685): 6 O at 2.27–2.94 Å
   Na (0.788, 0.552, 0.498): 6 O at 2.30–2.87 Å
   Na (0.213, 0.949, 0.978): 5 O at 2.30–2.45 Å
   Mn (0.745, 0.987, 0.227): 4 O at 1.67–1.72 Å
   O (0.893, 0.227, 0.324): 1 Mn at 1.71 Å, 5 Na at 2.30–2.94 Å
   O (0.609, 0.060, 0.007): 1 Mn at 1.67 Å, 3 Na at 2.29–2.45 Å
   O (0.045, 0.274, 0.798): 1 Mn at 1.71 Å, 5 Na at 2.27–2.87 Å
   O (0.446, 0.382, 0.606): 1 Mn at 1.72 Å, 4 Na at 2.32–2.39 Å

2) Pnma, 117.9 Å³ per formula unit, relative energy 0.0 kcal/mol; a = 12.184 Å, b = 7.045 Å, c = 5.495 Å
   Na (0.837, 0.995, 0.782): 4 O at 2.21–2.32 Å
   Na (0.927, 0.750, 0.224): 4 O at 2.23–2.38 Å
   Mn (0.590, 0.750, 0.796): 4 O at 1.70 Å
   O (0.594, 0.750, 0.104): 1 Mn at 1.70 Å, 3 Na at 2.21–2.23 Å
   O (0.656, 0.550, 0.698): 1 Mn at 1.70 Å, 3 Na at 2.28–2.35 Å
   O (0.957, 0.750, 0.796): 1 Mn at 1.70 Å, 3 Na at 2.27–2.38 Å

## Na6MnO4 polymorphs (±7 meV/atom)

A) P6_3mc, 147.5 Å³ per formula unit, relative energy 2 meV/atom; a = 7.622 Å, c = 5.865 Å
   Na (0.538, 0.077, 0.143): 6 O at 2.29–3.05 Å
   Na (0.140, 0.860, 0.973): 4 O at 2.31–2.58 Å
   Mn (0.667, 0.333, 0.748): 4 O at 2.01–2.05 Å
   O (0.667, 0.333, 0.405): 1 Mn at 2.01 Å, 9 Na at 2.29–3.05 Å
   O (0.187, 0.813, 0.365): 1 Mn at 2.05 Å, 7 Na at 2.31–2.75 Å

B) P4_2/nmc, 150.6 Å³ per formula unit, relative energy 0 meV/atom; a = 7.450 Å, c = 5.425 Å; origin choice 2
   Na (0.750, 0.750, 0.671): 4 O at 2.26–2.37 Å
   Na (0.536, 0.036, 0.750): 4 O at 2.34–2.38 Å
   Mn (0.750, 0.250, 0.250): 4 O at 2.11 Å
   O (0.498, 0.750, 0.938): 1 Mn at 2.11 Å, 6 Na at 2.26–2.38 Å

## NaMn4O8 polymorphs

1) R-3m, 158.1 Å³ per formula unit, relative energy 42 meV/atom; a = 5.703 Å, c = 16.846 Å
   Na: 6 O at 2.44 Å
   Mn: 6 O at 1.91–1.95 Å
   O: 3 Mn at 1.91–1.95 Å, 0 to 1 Na at 2.44 Å

2) C2/m, 158.1 Å³ per formula unit, relative energy 42 meV/atom; a = 9.878 Å, b = 5.703 Å, c = 6.524 Å, β = 120.6 °
   Na: 6 O at 2.42 Å
   Mn: 6 O at 1.91–1.95 Å
   O: 3 Mn at 1.91–1.95 Å, 0 to 1 Na at 2.42 Å

3) P2_1/c, 134.9 Å³ per formula unit, relative energy 0 meV/atom; a = 9.429 Å, b = 5.727 Å, c = 13.554 Å, β = 132.5 °
   Na: 5 O at 2.40–2.78 Å
   Mn: 6 O at 1.87–1.94 Å
   O: 3 Mn at 1.87–1.94 Å, 0 to 1 Na at 2.40–2.78 Å

## Na2MnO3 polymorphs

a) Fddd, 60.7 Å³ per formula unit, energy above the lowest 14 meV/atom; a = 6.295 Å, b = 8.651 Å, c = 17.823 Å; origin choice 2
   Na (0.625, 0.125, 0.869): 6 O at 2.19–2.33 Å
   Na (0.875, 0.875, 0.798): 6 O at 2.23–2.40 Å
   Mn (0.375, 0.875, 0.791): 6 O at 1.94–1.96 Å
   O (0.853, 0.601, 0.782): 2 Mn at 1.94–1.96 Å, 4 Na at 2.23–2.40 Å
   O (0.821, 0.625, 0.625): 2 Mn at 1.94 Å, 4 Na at 2.19–2.36 Å
b) C2/m, 61.5 Å³ per formula unit, energy above the lowest 0 meV/atom; a = 5.179 Å, b = 8.975 Å, c = 5.582 Å, β = 108.5 °
   Na (0.500, 0.500, 0.000): 6 O at 2.20–2.43 Å
   Na (0.500, 0.843, 0.000): 6 O at 2.23–2.46 Å
   Na (0.000, 0.500, 0.500): 6 O at 2.22 Å
   Mn (0.500, 0.667, 0.500): 6 O at 1.93 Å
   O (0.244, 0.812, 0.300): 2 Mn at 1.93 Å, 4 Na at 2.22–2.46 Å
   O (0.193, 0.000, 0.701): 2 Mn at 1.95 Å, 4 Na at 2.20–2.37 Å

## NaMg6MnO8 polymorphs

1) P4/mmm, 151.3 Å³ per formula unit, relative energy 0 meV/atom; a = 4.256 Å, c = 8.355 Å
   Na: 6 O at 2.13–2.30 Å
   Mg: 6 O at 2.01–2.17 Å
   Mn: 6 O at 1.88–2.13 Å
   O: 0 to 2 Mn at 1.88–2.13 Å, 4 to 6 Mg at 2.01–2.17 Å, 0 to 2 Na at 2.13–2.30 Å
2) P4/mmm, 149.8 Å³ per formula unit, relative energy 16 meV/atom; a = 4.214 Å, c = 8.437 Å
   Na: 6 O at 2.11–2.23 Å
   Mg: 6 O at 1.99–2.22 Å
   Mn: 6 O at 2.00–2.11 Å
   O: 0 to 2 Mn at 2.00–2.11 Å, 2 to 6 Mg at 1.99–2.22 Å, 0 to 2 Na at 2.11–2.23 Å